# Crystal structures (computed, machine-learned potential, ±1.2 kcal/mol per atom)

Ca3W10As2O8
Space group P-1 (No. 2), 46 atoms in the conventional cell
Cell: a = 5.244 Å, b = 10.343 Å, c = 14.144 Å, α = 105.10 °, β = 97.92 °, γ = 100.19 °
Ca ×2 at 0.7404 0.1838 0.6949
Ca ×2 at 0.8366 0.4808 0.5983
Ca ×2 at 0.4380 0.6962 0.6827
As ×2 at 0.3790 0.0078 0.7926
As ×2 at 0.7455 0.6944 0.4188
W ×2 at 0.7922 0.0639 0.4103
W ×2 at 0.7579 0.6423 0.9154
W ×2 at 0.4354 0.4191 0.8101
W ×2 at 0.9233 0.3985 0.9133
W ×2 at 0.9799 0.1888 0.1679
W ×2 at 0.5307 0.8732 0.9207
W ×2 at 0.2571 0.6277 0.9153
W ×2 at 0.7876 0.1446 0.9436
W ×2 at 0.3585 0.2486 0.9054
W ×2 at 0.6762 0.9117 0.5196
O ×2 at 0.9732 0.2030 0.8391
O ×2 at 0.9239 0.6566 0.3245
O ×2 at 0.2614 0.4673 0.5539
O ×2 at 0.4439 0.6298 0.3272
O ×2 at 0.9329 0.7078 0.6932
O ×2 at 0.3527 0.7750 0.5419
O ×2 at 0.9196 0.9991 0.6458
O ×2 at 0.8989 0.9662 0.8987
Volume 357.7 Å³ per formula unit, formation energy -515 kcal/mol

CaW2AsO4
Space group P-1 (No. 2), 16 atoms in the conventional cell
Cell: a = 5.065 Å, b = 5.192 Å, c = 10.232 Å, α = 100.10 °, β = 93.80 °, γ = 116.26 °
Ca ×2 at 0.1581 0.1494 0.6845
As ×2 at 0.5064 0.7856 0.6460
W ×2 at 0.7251 0.7235 0.9460
W ×2 at 0.2641 0.7755 0.0495
O ×2 at 0.3886 0.4011 0.2555
O ×2 at 0.6855 0.1381 0.7490
O ×2 at 0.6995 0.8287 0.5205
O ×2 at 0.8537 0.3330 0.3656
Volume 117.2 Å³ per formula unit, formation energy -237 kcal/mol

Ca2YW2AsO12
Space group I4_1/a (No. 88), 72 atoms in the conventional cell, origin choice 2
Cell: a = 5.122 Å, c = 33.788 Å
Ca ×8 at 0.0000 0.2500 0.7907
Y ×4 at 0.5000 0.2500 0.3750
As ×4 at 0.0000 0.2500 0.6250
W ×8 at 0.5000 0.7500 0.4516
O ×16 at 0.8114 0.0460 0.5976
O ×16 at 0.6614 0.5284 0.5712
O ×16 at 0.7410 0.6168 0.4832
Volume 221.6 Å³ per formula unit, formation energy -1170 kcal/mol

Ca3AsP
Space group Imm2 (No. 44), 10 atoms in the conventional cell
Cell: a = 4.318 Å, b = 5.512 Å, c = 13.592 Å
Ca ×2 at 0.5000 0.0000 0.4898
Ca ×2 at 0.0000 0.5000 0.4154
Ca ×2 at 0.5000 0.0000 0.1970
As ×2 at 0.0000 0.0000 0.3461
P ×2 at 0.5000 0.5000 0.5524
Volume 161.7 Å³ per formula unit, formation energy -133 kcal/mol

Ca3AsP
Space group Pm-3m (No. 221), 5 atoms in the conventional cell
Cell: a = 5.303 Å
Ca ×3 at 0.5000 0.0000 0.0000
As ×1 at 0.5000 0.5000 0.5000
P ×1 at 0.0000 0.0000 0.0000
Volume 149.1 Å³ per formula unit, formation energy -108 kcal/mol

RbCaAs
Space group P4/nmm (No. 129), 6 atoms in the conventional cell, origin choice 2
Cell: a = 5.102 Å, c = 7.887 Å
Rb ×2 at 0.7500 0.7500 0.3728
Ca ×2 at 0.2500 0.7500 0.0000
As ×2 at 0.2500 0.2500 0.1882
Volume 102.6 Å³ per formula unit, formation energy -68 kcal/mol
Same arrangement of atoms: RbCaSb